Crystal structures (calculated, machine-learned potential, ±6 kJ/mol per atom)

Th2SbN2
Space group I4/mmm (No. 139), 10 atoms in the conventional cell
Cell: a = 4.031 Å, c = 13.603 Å
Th ×4 at 0.0000 0.0000 0.3349; neighbours 4 N at 2.32 Å, 4 Sb at 3.63 Å
Sb ×2 at 0.5000 0.5000 0.5000; neighbours 8 Th at 3.63 Å
N ×4 at 0.5000 0.0000 0.2500; neighbours 4 Th at 2.32 Å
Volume 110.5 Å³ per formula unit, formation energy -774 kJ/mol

---

SrAgP
Space group P6_3/mmc (No. 194), 6 atoms in the conventional cell
Cell: a = 4.393 Å, c = 8.183 Å
Sr ×2 at 0.0000 0.0000 0.0000; neighbours 6 Ag at 3.26 Å, 6 P at 3.26 Å, 8 Sr at 4.09–4.39 Å
Ag ×2 at 0.6667 0.3333 0.2500; neighbours 3 P at 2.54 Å, 6 Sr at 3.26 Å
P ×2 at 0.6667 0.3333 0.7500; neighbours 3 Ag at 2.54 Å, 6 Sr at 3.26 Å
Volume 68.4 Å³ per formula unit, formation energy -244 kJ/mol

---

Cs2HgGaBr6
Space group Fm-3m (No. 225), 40 atoms in the conventional cell
Cell: a = 10.834 Å
Cs ×8 at 0.7500 0.2500 0.7500; neighbours 12 Br at 3.83 Å
Ga ×4 at 0.0000 0.0000 0.5000; neighbours 6 Br at 2.58 Å
Hg ×4 at 0.0000 0.0000 0.0000; neighbours 6 Br at 2.84 Å
Br ×24 at 0.7378 0.0000 0.0000; neighbours 1 Ga at 2.58 Å, 1 Hg at 2.84 Å, 4 Cs at 3.83 Å
Volume 317.9 Å³ per formula unit, formation energy -1229 kJ/mol

---

Zr3S
Space group Pm-3m (No. 221), 4 atoms in the conventional cell
Cell: a = 4.216 Å
Zr ×3 at 0.5000 0.0000 0.0000; neighbours 4 S at 2.98 Å
S ×1 at 0.5000 0.5000 0.5000; neighbours 12 Zr at 2.98 Å
Volume 74.9 Å³ per formula unit, formation energy -105 kJ/mol